## Crystal structures (computed, machine-learned potential, ±0.03 eV/atom)

### MgCrP2S7
Space group P1 (No. 1), 11 atoms in the conventional cell
Cell: a = 6.415 Å, b = 6.591 Å, c = 6.754 Å, α = 94.78 °, β = 99.38 °, γ = 114.51 °
Mg ×1 at 0.0141 0.9464 0.7355; neighbours 5 S at 2.52–2.63 Å
Cr ×1 at 0.5056 0.9804 0.4951; neighbours 6 S at 2.43–2.87 Å
P ×1 at 0.5821 0.9185 0.9558; neighbours 4 S at 1.96–2.16 Å
P ×1 at 0.0913 0.1026 0.3474; neighbours 4 S at 2.00–2.14 Å
S ×1 at 0.4602 0.1322 0.8321; neighbours 1 P at 2.05 Å, 1 Cr at 2.52 Å, 1 Mg at 2.54 Å
S ×1 at 0.9762 0.2511 0.5520; neighbours 1 P at 2.03 Å, 1 Mg at 2.52 Å, 1 Cr at 2.74 Å
S ×1 at 0.5805 0.7145 0.7075; neighbours 1 P at 2.06 Å, 1 Cr at 2.50 Å, 1 Mg at 2.52 Å
S ×1 at 0.9488 0.1501 0.0551; neighbours 2 P at 2.14 Å, 1 Mg at 2.63 Å
S ×1 at 0.4317 0.2729 0.3457; neighbours 1 P at 2.00 Å, 1 Cr at 2.43 Å
S ×1 at 0.4426 0.7432 0.1601; neighbours 1 P at 1.96 Å, 1 Cr at 2.51 Å
S ×1 at 0.0031 0.7783 0.3817; neighbours 1 P at 2.02 Å, 1 Mg at 2.53 Å, 1 Cr at 2.87 Å
Volume 252.7 Å³ per formula unit, formation energy -0.583 eV/atom

### Li2Cr2Si2O7
Space group P2_1/c (No. 14), 52 atoms in the conventional cell
Cell: a = 5.490 Å, b = 13.445 Å, c = 9.614 Å, β = 124.43 °
Li ×4 at 0.2564 0.3458 0.1031; neighbours 3 O at 1.96–2.22 Å
Li ×4 at 0.9846 0.7505 0.1923; neighbours 4 O at 2.03–2.14 Å
Cr ×4 at 0.4443 0.0852 0.0925; neighbours 6 O at 1.99–2.53 Å
Cr ×4 at 0.8203 0.4908 0.1756; neighbours 4 O at 2.00–2.19 Å
Si ×4 at 0.2270 0.8851 0.0548; neighbours 4 O at 1.60–1.65 Å
Si ×4 at 0.3729 0.6788 0.0614; neighbours 4 O at 1.61–1.65 Å
O ×4 at 0.4379 0.7982 0.0549; neighbours 2 Si at 1.64 Å, 1 Cr at 2.43 Å
O ×4 at 0.0785 0.1658 0.0009; neighbours 1 Si at 1.60 Å, 1 Cr at 2.00 Å, 1 Li at 2.03 Å
O ×4 at 0.7903 0.0309 0.0760; neighbours 1 Si at 1.65 Å, 3 Cr at 2.09–2.19 Å
O ×4 at 0.6771 0.6299 0.1016; neighbours 1 Si at 1.62 Å, 1 Cr at 2.00 Å, 2 Li at 2.14–2.22 Å
O ×4 at 0.9137 0.3560 0.1226; neighbours 1 Si at 1.64 Å, 2 Li at 2.00–2.09 Å, 1 Cr at 2.03 Å
O ×4 at 0.2986 0.6654 0.2001; neighbours 1 Si at 1.61 Å, 1 Cr at 1.99 Å, 1 Li at 2.03 Å
O ×4 at 0.4171 0.9350 0.2411; neighbours 1 Si at 1.62 Å, 1 Li at 1.96 Å, 2 Cr at 2.02–2.53 Å
Volume 146.3 Å³ per formula unit, formation energy -2.513 eV/atom